Crystal structures of Ba3Co2N4 (calculated, from a machine-learned potential, ±7 meV/atom)

1) C2/c, 150.3 Å³ per formula unit, relative energy 57 meV/atom; a = 11.714 Å, b = 8.932 Å, c = 5.770 Å, β = 95.1 °
   Ba (0.627, 0.367, 0.564): 7 N at 2.65–3.19 Å
   Ba (0.500, 0.094, 0.250): 6 N at 2.68–2.94 Å
   Co (0.287, 0.873, 0.067): 4 N at 1.91–1.97 Å, 1 Co at 2.47 Å
   N (0.632, 0.304, 0.030): 2 Co at 1.92–1.95 Å, 5 Ba at 2.74–3.14 Å
   N (0.316, 0.949, 0.377): 2 Co at 1.91–1.97 Å, 5 Ba at 2.65–3.19 Å

2) Pnna, 151.7 Å³ per formula unit, relative energy 0 meV/atom; a = 6.079 Å, b = 10.100 Å, c = 9.884 Å
   Ba (0.108, 0.159, 0.415): 6 N at 2.61–3.27 Å
   Ba (0.250, 0.500, 0.402): 6 N at 2.73–2.94 Å
   Co (0.250, 0.500, 0.733): 4 N at 1.87–1.92 Å
   Co (0.152, 0.250, 0.750): 4 N at 1.95–1.96 Å
   N (0.339, 0.355, 0.629): 2 Co at 1.87–1.96 Å, 5 Ba at 2.61–3.27 Å
   N (0.018, 0.408, 0.826): 2 Co at 1.92–1.95 Å, 4 Ba at 2.70–2.94 Å

---

Crystal structures of BaMg14CoO16 (±20 kJ/mol)

A) Pm, 325.7 Å³ per formula unit, relative energy 2.9 kJ/mol; a = 8.770 Å, b = 4.224 Å, c = 8.791 Å, β = 90.1 °
   Ba: 8 O at 2.26–3.45 Å
   Mg: 5 to 6 O at 1.92–2.43 Å
   Co: 6 O at 2.11–2.18 Å
   O: 2 to 6 Mg at 1.92–2.43 Å, 0 to 2 Co at 2.11–2.18 Å, 0 to 2 Ba at 2.26–3.45 Å

B) Pm, 325.9 Å³ per formula unit, relative energy 0.0 kJ/mol; a = 8.719 Å, b = 4.232 Å, c = 8.833 Å, β = 90.1 °
   Ba: 8 O at 2.26–3.44 Å
   Mg: 5 to 6 O at 1.92–2.48 Å
   Co: 6 O at 1.92–2.34 Å
   O: 2 to 6 Mg at 1.92–2.48 Å, 0 to 2 Co at 1.92–2.34 Å, 0 to 2 Ba at 2.26–3.44 Å

---

Relaxed crystal structure (±0.03 eV per atom)

### Ba5Co5O13F
Space group Ama2 (No. 40), 96 atoms in the conventional cell
Cell: a = 23.703 Å, b = 9.792 Å, c = 5.641 Å
Ba ×4 at 0.7500 0.5149 0.4697
Ba ×8 at 0.5389 0.8338 0.5081
Ba ×8 at 0.6373 0.6711 0.9991
Co ×4 at 0.5000 0.0000 0.0093
Co ×8 at 0.6764 0.8377 0.4999
Co ×8 at 0.6034 0.5035 0.5021
O ×8 at 0.6480 0.9274 0.7532
O ×8 at 0.6477 0.6667 0.4927
O ×8 at 0.6564 0.9271 0.2322
O ×8 at 0.5521 0.8540 0.0092
O ×8 at 0.5499 0.5750 0.2866
O ×8 at 0.5515 0.5742 0.7294
O ×4 at 0.7500 0.8152 0.5654
F ×4 at 0.7500 0.6499 0.0617
Volume 327.3 Å³ per formula unit, formation energy −51.79 eV per formula unit

---

BaCo2AO6 in P4/mmm (No. 123): A = La, Nd, Gd and Ho (±3 kJ/mol per atom)

| compound | a (Å) | c (Å) | A–O distance (Å) | energy of formation (kJ/mol) |
| --- | --- | --- | --- | --- |
| BaCo2LaO6 | 3.888 | 7.619 | 2.63 | -2138 |
| BaCo2NdO6 | 3.870 | 7.522 | 2.57 | -2123 |
| BaCo2GdO6 | 3.857 | 7.458 | 2.54 | -2102 |
| BaCo2HoO6 | 3.856 | 7.395 | 2.51 | -2087 |

---

Crystal structures of Ba2Cu2O5 (±1.4 kcal/mol)

A) Pna2_1, 148.3 Å³ per formula unit, energy above the lowest 0.0 kcal/mol; a = 10.433 Å, b = 4.067 Å, c = 13.980 Å
   Ba: 6 O at 2.56–2.74 Å
   Cu: 4 O at 1.81–1.85 Å
   O: 1 to 2 Cu at 1.81–1.85 Å, 2 to 3 Ba at 2.56–2.74 Å

B) C2/m, 128.7 Å³ per formula unit, energy above the lowest 21.9 kcal/mol; a = 16.866 Å, b = 5.641 Å, c = 5.672 Å, β = 107.5 °
   Ba: 10 O at 2.65–3.26 Å
   Cu: 4 to 6 O at 1.76–2.10 Å
   O: 1 to 2 Cu at 1.76–2.10 Å, 4 Ba at 2.65–3.26 Å

---

Crystal structures of Ba2CuF6 (±6 kJ/mol)

A) I4/mmm, 132.2 Å³ per formula unit, relative energy 12.0 kJ/mol
   Ba: 12 F at 2.59–3.08 Å
   Cu: 6 F at 1.85–2.08 Å
   F: 1 Cu at 1.85 Å, 4 Ba at 2.97 Å
   F: 2 Cu at 2.08 Å, 4 Ba at 3.08 Å
   F: 4 Ba at 2.59 Å

B) Cmce, 134.2 Å³ per formula unit, relative energy 0.0 kJ/mol
   Ba: 12 F at 2.59–3.52 Å
   Cu: 6 F at 1.87–2.31 Å
   F: 1 Cu at 1.87 Å, 4 Ba at 2.93–2.98 Å
   F: 2 Cu at 1.94–2.31 Å, 4 Ba at 2.84–3.52 Å
   F: 4 Ba at 2.59 Å